Relaxed crystal structures (calculated, ±0.07 eV/atom)

NpGa3
Space group Pm-3m (No. 221), 4 atoms in the conventional cell
Cell: a = 4.230 Å
Np ×1 at 0.0000 0.0000 0.0000; neighbours 12 Ga at 2.99 Å, 6 Np at 4.23 Å
Ga ×3 at 0.0000 0.5000 0.5000; neighbours 8 Ga at 2.99 Å, 4 Np at 2.99 Å
Volume 75.7 Å³ per formula unit, formation energy -0.457 eV/atom

NpGa2
Space group P6/mmm (No. 191), 3 atoms in the conventional cell
Cell: a = 4.451 Å, c = 3.490 Å
Np ×1 at 0.0000 0.0000 0.0000; neighbours 12 Ga at 3.11 Å, 8 Np at 3.49–4.45 Å
Ga ×2 at 0.6667 0.3333 0.5000; neighbours 3 Ga at 2.57 Å, 6 Np at 3.11 Å
Volume 59.9 Å³ per formula unit, formation energy -0.443 eV/atom

NpRh2Ga
Space group Fm-3m (No. 225), 16 atoms in the conventional cell
Cell: a = 6.449 Å
Np ×4 at 0.5000 0.5000 0.0000; neighbours 8 Rh at 2.79 Å, 6 Ga at 3.22 Å, 12 Np at 4.56 Å
Ga ×4 at 0.5000 0.0000 0.0000; neighbours 8 Rh at 2.79 Å, 6 Np at 3.22 Å
Rh ×8 at 0.7500 0.2500 0.7500; neighbours 4 Ga at 2.79 Å, 4 Np at 2.79 Å, 6 Rh at 3.22 Å
Volume 67.1 Å³ per formula unit, formation energy -0.616 eV/atom

Ga2O3
Space group P1 (No. 1), 80 atoms in the conventional cell
Cell: a = 9.659 Å, b = 9.991 Å, c = 10.221 Å, α = 93.85 °, β = 90.23 °, γ = 93.03 °
Ga: neighbours 4 to 6 O at 1.76–2.21 Å
O: neighbours 2 to 4 Ga at 1.76–2.21 Å
Volume 61.4 Å³ per formula unit, formation energy -2.074 eV/atom

Relaxed crystal structure (±0.03 eV per atom)

Ga2O3
Space group R-3c (No. 167), 30 atoms in the conventional cell
Cell: a = 4.965 Å, c = 13.376 Å
Ga ×12; neighbours 6 O at 1.92–2.06 Å
O ×18; neighbours 4 Ga at 1.92–2.06 Å
Volume 47.6 Å³ per formula unit, formation energy -11.31 eV per formula unit